Relaxed crystal structures (computed, machine-learned potential, ±0.05 eV/atom)

HfZrS6
Space group Pm (No. 6), 8 atoms in the conventional cell
Cell: a = 5.102 Å, b = 3.600 Å, c = 8.937 Å, β = 97.29 °
Hf ×1; neighbours 8 S at 2.58–2.70 Å
Zr ×1; neighbours 8 S at 2.60–2.71 Å
S ×1; neighbours 1 S at 2.07 Å, 2 Zr at 2.60 Å
S ×1; neighbours 1 S at 2.08 Å, 2 Hf at 2.59 Å
S ×1; neighbours 1 S at 2.07 Å, 2 Zr at 2.60 Å
S ×1; neighbours 1 S at 2.08 Å, 2 Hf at 2.60 Å
S ×1; neighbours 2 Zr at 2.60 Å, 2 Hf at 2.70 Å
S ×1; neighbours 2 Hf at 2.58 Å, 2 Zr at 2.71 Å
Volume 162.8 Å³ per formula unit, formation energy -1.412 eV/atom

HfSb2
Space group Pnnm (No. 58), 24 atoms in the conventional cell
Cell: a = 9.863 Å, b = 14.954 Å, c = 3.830 Å
Hf ×4; neighbours 9 Sb at 2.92–3.44 Å, 4 Hf at 3.83–4.13 Å
Hf ×4; neighbours 8 Sb at 2.95–3.02 Å, 5 Hf at 3.32–4.13 Å
Sb ×4; neighbours 6 Hf at 2.92–3.00 Å, 1 Sb at 3.13 Å
Sb ×4; neighbours 4 Hf at 2.93–3.02 Å, 4 Sb at 3.07–3.10 Å
Sb ×4; neighbours 3 Sb at 2.87–3.07 Å, 3 Hf at 2.96–3.00 Å
Sb ×4; neighbours 4 Hf at 2.95–3.44 Å, 2 Sb at 3.10 Å
Volume 70.6 Å³ per formula unit, formation energy -0.559 eV/atom

HfSb
Space group P2_13 (No. 198), 8 atoms in the conventional cell
Cell: a = 5.572 Å
Hf ×4; neighbours 7 Sb at 2.90–3.06 Å, 6 Hf at 3.43 Å
Sb ×4; neighbours 7 Hf at 2.90–3.06 Å
Volume 43.2 Å³ per formula unit, formation energy -0.736 eV/atom
Same arrangement of atoms: RhSi, BeAu, CrGe, ZrSb

Hf2Sb3
Space group P1 (No. 1), 5 atoms in the conventional cell
Cell: a = 3.255 Å, b = 3.258 Å, c = 18.547 Å, α = 91.47 °, β = 91.69 °, γ = 104.50 °
Hf ×1; neighbours 8 Sb at 2.90–3.57 Å, 7 Hf at 3.25–4.19 Å
Hf ×1; neighbours 8 Sb at 2.90–3.57 Å, 7 Hf at 3.25–4.19 Å
Sb ×1; neighbours 4 Hf at 2.90–3.36 Å, 4 Sb at 3.25 Å
Sb ×1; neighbours 4 Hf at 2.90–3.36 Å, 4 Sb at 3.25 Å
Sb ×1; neighbours 8 Hf at 2.91–3.57 Å, 4 Sb at 3.25 Å
Volume 190.2 Å³ per formula unit, formation energy -0.299 eV/atom

Sm3HfSb5
Space group P6_3/mcm (No. 193), 18 atoms in the conventional cell
Cell: a = 9.315 Å, c = 6.190 Å
Sm ×6; neighbours 9 Sb at 3.16–3.29 Å, 6 Sm at 3.79–4.72 Å, 2 Hf at 3.89 Å
Hf ×2; neighbours 6 Sb at 2.91 Å, 2 Hf at 3.09 Å, 6 Sm at 3.89 Å
Sb ×6; neighbours 2 Hf at 2.91 Å, 5 Sm at 3.16–3.29 Å
Sb ×4; neighbours 2 Sb at 3.09 Å, 6 Sm at 3.29 Å
Volume 232.5 Å³ per formula unit, formation energy -1.119 eV/atom
Same arrangement of atoms: U3ZrSb5

HfTc2Sb
Space group Fm-3m (No. 225), 16 atoms in the conventional cell
Cell: a = 6.425 Å
Hf ×4; neighbours 8 Tc at 2.78 Å, 6 Sb at 3.21 Å
Tc ×8; neighbours 4 Hf at 2.78 Å, 4 Sb at 2.78 Å, 6 Tc at 3.21 Å
Sb ×4; neighbours 8 Tc at 2.78 Å, 6 Hf at 3.21 Å
Volume 66.3 Å³ per formula unit, formation energy -0.411 eV/atom
Same arrangement of atoms: MnPt2Zn, ZrCrTc2, Ta2RuOs, YAu2Ga

Relaxed crystal structures (±0.7 kcal/mol per atom)

### Hf2Se
Space group P6_3/mmc (No. 194), 6 atoms in the conventional cell
Cell: a = 3.426 Å, c = 12.157 Å
Hf ×4 at 0.3333 0.6667 0.0949; neighbours 3 Se at 2.73 Å
Se ×2 at 0.0000 0.0000 0.2500; neighbours 6 Hf at 2.73 Å
Volume 61.8 Å³ per formula unit, formation energy -70 kcal/mol

---

### Hf3Se
Space group Pm-3m (No. 221), 4 atoms in the conventional cell
Cell: a = 4.279 Å
Hf ×3 at 0.0000 0.5000 0.5000; neighbours 4 Se at 3.03 Å
Se ×1 at 0.0000 0.0000 0.0000; neighbours 12 Hf at 3.03 Å
Volume 78.4 Å³ per formula unit, formation energy -15 kcal/mol

---

### Hf23Se25
Space group P1 (No. 1), 48 atoms in the conventional cell
Cell: a = 7.857 Å, b = 7.952 Å, c = 15.672 Å, α = 98.02 °, β = 90.23 °, γ = 102.21 °
Hf ×1 at 0.2836 0.9316 0.9201; neighbours 6 Se at 2.67–2.73 Å
Hf ×1 at 0.8501 0.7341 0.8813; neighbours 6 Se at 2.69–2.72 Å
Hf ×1 at 0.0940 0.9415 0.7216; neighbours 6 Se at 2.67–2.73 Å
Hf ×1 at 0.4057 0.5339 0.8370; neighbours 6 Se at 2.67–2.74 Å
Hf ×1 at 0.7188 0.1293 0.9640; neighbours 6 Se at 2.68–2.75 Å
Hf ×1 at 0.6407 0.7306 0.6804; neighbours 6 Se at 2.67–2.74 Å
Hf ×1 at 0.9717 0.3361 0.7953; neighbours 6 Se at 2.67–2.75 Å
Hf ×1 at 0.2064 0.5334 0.6399; neighbours 6 Se at 2.70–2.72 Å
Hf ×1 at 0.5223 0.1321 0.7586; neighbours 6 Se at 2.68–2.73 Å
Hf ×1 at 0.4388 0.7299 0.4842; neighbours 6 Se at 2.68–2.73 Å
Hf ×1 at 0.7661 0.3341 0.5987; neighbours 6 Se at 2.67–2.73 Å
Hf ×1 at 0.6917 0.9374 0.3176; neighbours 6 Se at 2.67–2.74 Å
Hf ×1 at 0.0040 0.5322 0.4398; neighbours 6 Se at 2.68–2.72 Å
Hf ×1 at 0.3313 0.1295 0.5633; neighbours 6 Se at 2.67–2.73 Å
Hf ×1 at 0.5706 0.3348 0.4019; neighbours 6 Se at 2.70–2.72 Å
Hf ×1 at 0.2466 0.7343 0.2786; neighbours 6 Se at 2.70–2.71 Å
Hf ×1 at 0.8075 0.5350 0.2385; neighbours 6 Se at 2.67–2.73 Å
Hf ×1 at 0.1247 0.1332 0.3566; neighbours 6 Se at 2.67–2.74 Å
Hf ×1 at 0.4878 0.9339 0.1197; neighbours 6 Se at 2.70–2.72 Å
Hf ×1 at 0.0462 0.7326 0.0779; neighbours 6 Se at 2.67–2.72 Å
Hf ×1 at 0.3723 0.3378 0.2012; neighbours 6 Se at 2.66–2.71 Å
Hf ×1 at 0.9213 0.1300 0.1606; neighbours 6 Se at 2.66–2.71 Å
Hf ×1 at 0.6112 0.5290 0.0438; neighbours 6 Se at 2.66–2.73 Å
Se ×1 at 0.5583 0.7930 0.9600; neighbours 6 Hf at 2.69–2.73 Å
Se ×1 at 0.1202 0.5953 0.9209; neighbours 5 Hf at 2.67–2.71 Å
Se ×1 at 0.3588 0.8007 0.7604; neighbours 6 Hf at 2.67–2.70 Å
Se ×1 at 0.6812 0.3982 0.8806; neighbours 6 Hf at 2.72–2.75 Å
Se ×1 at 0.0019 0.0043 0.9996; neighbours 5 Hf at 2.67–2.71 Å
Se ×1 at 0.9193 0.6059 0.7193; neighbours 6 Hf at 2.69–2.73 Å
Se ×1 at 0.2399 0.2029 0.8442; neighbours 5 Hf at 2.68–2.72 Å
Se ×1 at 0.1514 0.7998 0.5593; neighbours 5 Hf at 2.68–2.72 Å
Se ×1 at 0.4803 0.3992 0.6794; neighbours 6 Hf at 2.67–2.70 Å
Se ×1 at 0.8009 0.0024 0.8007; neighbours 6 Hf at 2.72–2.75 Å
Se ×1 at 0.0366 0.1970 0.6365; neighbours 5 Hf at 2.67–2.72 Å
Se ×1 at 0.7227 0.6056 0.5199; neighbours 5 Hf at 2.68–2.71 Å
Se ×1 at 0.9605 0.8000 0.3619; neighbours 5 Hf at 2.68–2.72 Å
Se ×1 at 0.6079 0.0001 0.5990; neighbours 5 Hf at 2.68–2.72 Å
Se ×1 at 0.2778 0.3934 0.4797; neighbours 6 Hf at 2.70–2.73 Å
Se ×1 at 0.8412 0.1962 0.4417; neighbours 5 Hf at 2.67–2.71 Å
Se ×1 at 0.5217 0.6052 0.3226; neighbours 6 Hf at 2.70–2.73 Å
Se ×1 at 0.7606 0.7990 0.1593; neighbours 6 Hf at 2.66–2.70 Å
Se ×1 at 0.0812 0.4004 0.2785; neighbours 6 Hf at 2.68–2.72 Å
Se ×1 at 0.4006 0.9991 0.4008; neighbours 6 Hf at 2.71–2.74 Å
Se ×1 at 0.6395 0.2023 0.2407; neighbours 6 Hf at 2.66–2.71 Å
Se ×1 at 0.3174 0.5984 0.1182; neighbours 5 Hf at 2.69–2.72 Å
Se ×1 at 0.8881 0.3993 0.0786; neighbours 5 Hf at 2.68–2.72 Å
Se ×1 at 0.2005 0.0028 0.1984; neighbours 6 Hf at 2.67–2.72 Å
Se ×1 at 0.4315 0.1996 0.0394; neighbours 5 Hf at 2.68–2.72 Å
Volume 947.0 Å³ per formula unit, formation energy -1551 kcal/mol

---

### HfSe3
Space group P2_1/m (No. 11), 8 atoms in the conventional cell
Cell: a = 5.376 Å, b = 3.712 Å, c = 9.384 Å, β = 97.46 °
Hf ×2 at 0.7852 0.7500 0.1572; neighbours 8 Se at 2.70–2.86 Å
Se ×2 at 0.3903 0.7500 0.6674; neighbours 1 Se at 2.35 Å, 2 Hf at 2.73 Å
Se ×2 at 0.7375 0.2500 0.9462; neighbours 4 Hf at 2.70–2.86 Å
Se ×2 at 0.0454 0.2500 0.3282; neighbours 1 Se at 2.35 Å, 2 Hf at 2.72 Å
Volume 92.8 Å³ per formula unit, formation energy -111 kcal/mol

---

### HfSiSe
Space group P4/nmm (No. 129), 6 atoms in the conventional cell, origin choice 2
Cell: a = 3.602 Å, c = 8.222 Å
Hf ×2 at 0.2500 0.2500 0.7429; neighbours 5 Se at 2.74–2.99 Å, 4 Si at 2.78 Å
Si ×2 at 0.2500 0.7500 0.0000; neighbours 4 Si at 2.55 Å, 4 Hf at 2.78 Å
Se ×2 at 0.7500 0.7500 0.6207; neighbours 5 Hf at 2.74–2.99 Å
Volume 53.3 Å³ per formula unit, formation energy -79 kcal/mol

---

### HfTeSe4
Space group P2/m (No. 10), 6 atoms in the conventional cell
Cell: a = 6.062 Å, b = 3.813 Å, c = 6.749 Å, β = 90.71 °
Hf ×1 at 0.0000 0.5000 0.5000; neighbours 6 Se at 2.67 Å
Te ×1 at 0.0000 0.0000 0.0000; neighbours 6 Se at 2.77 Å
Se ×2 at 0.7442 0.0000 0.6572; neighbours 2 Hf at 2.68 Å, 1 Te at 2.77 Å
Se ×2 at 0.2621 0.5000 0.8208; neighbours 1 Hf at 2.67 Å, 2 Te at 2.77 Å
Volume 156.0 Å³ per formula unit, formation energy -101 kcal/mol